## ZrCoSi polymorphs (computed, from a machine-learned potential, ±7 meV/atom)

A) Pnma, 44.1 Å³ per formula unit, relative energy 0 meV/atom; a = 6.432 Å, b = 3.839 Å, c = 7.147 Å
   Zr (0.009, 0.250, 0.692): 6 Si at 2.75–3.30 Å, 6 Co at 2.76–3.07 Å, 6 Zr at 3.32–3.84 Å
   Co (0.145, 0.250, 0.068): 4 Si at 2.34–2.48 Å, 6 Zr at 2.76–3.07 Å, 2 Co at 2.85 Å
   Si (0.281, 0.250, 0.393): 4 Co at 2.34–2.48 Å, 6 Zr at 2.75–3.30 Å

B) Amm2, 42.9 Å³ per formula unit, relative energy 277 meV/atom; a = 7.922 Å, b = 5.060 Å, c = 8.567 Å
   Zr (0.683, 0.500, 0.167): 7 Co at 2.81–3.02 Å, 5 Si at 2.88–2.92 Å, 4 Zr at 2.89–3.06 Å
   Zr (0.798, 0.500, 0.837): 5 Co at 2.75–2.94 Å, 7 Si at 2.84–2.99 Å, 4 Zr at 2.97–3.20 Å
   Co (0.769, 0.500, 0.510): 4 Si at 2.34–2.46 Å, 2 Co at 2.62 Å, 6 Zr at 2.81–3.02 Å
   Co (0.500, 0.753, 0.907): 2 Si at 2.45–2.53 Å, 4 Co at 2.50–2.62 Å, 6 Zr at 2.75–2.95 Å
   Si (0.500, 0.500, 0.652): 6 Co at 2.45–2.53 Å, 6 Zr at 2.84–2.92 Å
   Si (0.000, 0.256, 0.087): 2 Co at 2.34 Å, 4 Si at 2.45–2.59 Å, 6 Zr at 2.88–2.97 Å
   Si (0.000, 0.500, 0.334): 2 Co at 2.37 Å, 4 Si at 2.45–2.52 Å, 6 Zr at 2.89–2.99 Å

---

## ZrCrFe polymorphs (±1.9 kJ/mol)

a) F-43m, 50.7 Å³ per formula unit, energy above the lowest 254.8 kJ/mol
   Zr: 4 Cr at 2.54 Å, 6 Fe at 2.94 Å, 12 Zr at 4.15 Å
   Cr: 4 Zr at 2.54 Å, 4 Fe at 2.54 Å
   Fe: 4 Cr at 2.54 Å, 6 Zr at 2.94 Å
b) Amm2, 44.6 Å³ per formula unit, energy above the lowest 0.2 kJ/mol
   Zr: 7 Fe at 2.90–2.96 Å, 5 Cr at 2.95 Å, 4 Zr at 3.04–3.08 Å
   Zr: 5 Fe at 2.91–2.94 Å, 7 Cr at 2.94–2.96 Å, 4 Zr at 3.04–3.15 Å
   Cr: 6 Fe at 2.47–2.51 Å, 6 Zr at 2.95 Å
   Cr: 4 Cr at 2.45–2.55 Å, 2 Fe at 2.56 Å, 6 Zr at 2.94–2.96 Å
   Cr: 4 Cr at 2.45–2.53 Å, 2 Fe at 2.55 Å, 6 Zr at 2.95 Å
   Fe: 4 Cr at 2.47–2.56 Å, 2 Fe at 2.52 Å, 6 Zr at 2.91–2.94 Å
   Fe: 2 Cr at 2.47–2.51 Å, 4 Fe at 2.49–2.54 Å, 6 Zr at 2.90–2.96 Å
c) Amm2, 44.7 Å³ per formula unit, energy above the lowest 0.0 kJ/mol
   Zr: 5 Fe at 2.90–2.95 Å, 7 Cr at 2.93–2.97 Å, 4 Zr at 3.08–3.09 Å
   Zr: 5 Cr at 2.92–2.97 Å, 7 Fe at 2.93–2.95 Å, 4 Zr at 3.03–3.08 Å
   Cr: 2 Cr at 2.51 Å, 4 Fe at 2.51–2.53 Å, 6 Zr at 2.93–2.97 Å
   Cr: 2 Fe at 2.46–2.58 Å, 4 Cr at 2.47–2.54 Å, 6 Zr at 2.92–2.96 Å
   Fe: 6 Cr at 2.46–2.58 Å, 6 Zr at 2.93–2.95 Å
   Fe: 4 Fe at 2.48–2.55 Å, 2 Cr at 2.52 Å, 6 Zr at 2.90–2.95 Å
   Fe: 4 Fe at 2.49–2.55 Å, 2 Cr at 2.53 Å, 6 Zr at 2.91–2.93 Å